## Relaxed crystal structures (computed, from a machine-learned potential, ±0.03 eV per atom)

### CAsNS2OF8
Space group P2_1 (No. 4), 56 atoms in the conventional cell
Cell: a = 9.589 Å, b = 8.202 Å, c = 10.977 Å, β = 90.08 °
As ×2 at 0.3144 0.7091 0.1202
As ×2 at 0.8422 0.7870 0.5926
C ×2 at 0.3921 0.7655 0.6855
C ×2 at 0.7914 0.7552 0.1865
S ×2 at 0.4120 0.7092 0.5221
S ×2 at 0.1740 0.7813 0.3661
S ×2 at 0.7472 0.7280 0.0250
S ×2 at 0.9582 0.7296 0.8480
N ×2 at 0.2670 0.7741 0.4855
N ×2 at 0.9107 0.7339 0.9800
O ×2 at 0.2931 0.8215 0.2487
O ×2 at 0.8342 0.7078 0.7640
F ×2 at 0.9676 0.9190 0.6438
F ×2 at 0.4548 0.8268 0.0803
F ×2 at 0.7154 0.9202 0.6385
F ×2 at 0.8638 0.8917 0.2015
F ×2 at 0.3869 0.9262 0.6942
F ×2 at 0.2758 0.7031 0.7301
F ×2 at 0.4992 0.7108 0.7489
F ×2 at 0.2363 0.7725 0.9907
F ×2 at 0.8468 0.8573 0.4485
F ×2 at 0.6728 0.7649 0.2466
F ×2 at 0.4335 0.5146 0.5686
F ×2 at 0.8663 0.6325 0.2284
F ×2 at 0.1741 0.5819 0.1421
F ×2 at 0.7173 0.6447 0.5651
F ×2 at 0.4171 0.5440 0.1098
F ×2 at 0.9691 0.6449 0.5697
Volume 215.8 Å³ per formula unit, formation energy -19.50 eV per formula unit

### VOF
Space group Pmn2_1 (No. 31), 18 atoms in the conventional cell
Cell: a = 9.155 Å, b = 4.626 Å, c = 4.604 Å
V ×4 at 0.6672 0.7211 0.9787
V ×2 at 0.0000 0.7722 0.0435
O ×4 at 0.1678 0.5679 0.1954
O ×2 at 0.0000 0.0722 0.3152
F ×2 at 0.5000 0.5202 0.1995
F ×4 at 0.6661 0.0434 0.2968
Volume 32.5 Å³ per formula unit, formation energy -8.47 eV per formula unit

### Mn6OF11
Space group Pc (No. 7), 36 atoms in the conventional cell
Cell: a = 4.834 Å, b = 15.982 Å, c = 7.316 Å, β = 129.12 °
Mn ×2 at 0.1718 0.8297 0.1612
Mn ×2 at 0.8515 0.6530 0.8256
Mn ×2 at 0.1585 0.4989 0.1692
Mn ×2 at 0.1843 0.1709 0.1701
Mn ×2 at 0.8254 0.0008 0.8266
Mn ×2 at 0.8158 0.3364 0.8272
O ×2 at 0.1292 0.5397 0.9057
F ×2 at 0.3348 0.7217 0.0884
F ×2 at 0.3341 0.0581 0.1014
F ×2 at 0.3204 0.3888 0.1398
F ×2 at 0.1295 0.8927 0.8894
F ×2 at 0.1181 0.2292 0.8860
F ×2 at 0.6463 0.5594 0.4109
F ×2 at 0.8500 0.7262 0.5941
F ×2 at 0.6672 0.8880 0.3907
F ×2 at 0.8736 0.0612 0.6007
F ×2 at 0.6745 0.2302 0.3873
F ×2 at 0.9152 0.3937 0.6257
Volume 219.2 Å³ per formula unit, formation energy -51.42 eV per formula unit

### Mn13Fe11O32
Space group P-1 (No. 2), 56 atoms in the conventional cell
Cell: a = 5.997 Å, b = 6.010 Å, c = 19.898 Å, α = 90.21 °, β = 98.30 °, γ = 119.76 °
Mn ×2 at 0.3006 0.3919 0.7183
Mn ×2 at 0.0005 0.7396 0.7498
Mn ×2 at 0.7376 0.3643 0.6245
Mn ×2 at 0.1821 0.3380 0.5325
Mn ×2 at 0.7019 0.0882 0.7810
Mn ×2 at 0.8243 0.1507 0.9692
Mn ×1 at 0.5000 0.5000 0.0000
Fe ×2 at 0.2420 0.8648 0.6245
Fe ×2 at 0.7372 0.8597 0.6248
Fe ×1 at 0.5000 0.0000 0.5000
Fe ×2 at 0.7348 0.3766 0.1255
Fe ×2 at 0.2388 0.3851 0.1248
Fe ×2 at 0.7295 0.8807 0.1252
O ×2 at 0.8384 0.1733 0.5688
O ×2 at 0.3947 0.1698 0.5671
O ×2 at 0.0833 0.5596 0.6834
O ×2 at 0.6312 0.5493 0.6779
O ×2 at 0.0929 0.0082 0.6875
O ×2 at 0.6132 0.2828 0.4369
O ×2 at 0.8883 0.7081 0.5695
O ×2 at 0.5972 0.0236 0.6797
O ×2 at 0.8731 0.1970 0.0720
O ×2 at 0.0901 0.5284 0.1871
O ×2 at 0.6071 0.5642 0.1787
O ×2 at 0.3834 0.2326 0.0634
O ×2 at 0.8269 0.6745 0.0649
O ×2 at 0.3772 0.6819 0.0692
O ×2 at 0.0913 0.0873 0.1854
O ×2 at 0.6306 0.0809 0.1812
Volume 613.7 Å³ per formula unit, formation energy -107.38 eV per formula unit